## Polymorphs of MgCu3Ni4O12 (computed, ±7 meV/atom)

A) Im-3, 177.1 Å³ per formula unit, relative energy 2 meV/atom; a = 7.075 Å
   Mg (0.500, 0.500, 0.500): 12 O at 2.47 Å
   Cu (0.000, 0.500, 0.000): 4 O at 1.85 Å
   Ni (0.250, 0.750, 0.250): 6 O at 1.89 Å
   O (0.327, 0.500, 0.804): 1 Cu at 1.85 Å, 2 Ni at 1.89 Å, 1 Mg at 2.47 Å
B) R3, 177.8 Å³ per formula unit, relative energy 0 meV/atom; a = 10.012 Å, c = 6.146 Å
   Mg (0.667, 0.333, 0.407): 9 O at 2.28–2.49 Å
   Cu (0.831, 0.167, 0.680): 4 O at 1.83–1.86 Å
   Ni (0.667, 0.333, 0.860): 6 O at 1.90–1.95 Å
   Ni (0.499, 0.998, 0.513): 6 O at 1.86–1.93 Å
   O (0.794, 0.750, 0.922): 1 Cu at 1.86 Å, 2 Ni at 1.88–1.93 Å, 1 Mg at 2.49 Å
   O (0.539, 0.914, 0.768): 1 Cu at 1.86 Å, 2 Ni at 1.89–1.91 Å, 1 Mg at 2.30 Å
   O (0.648, 0.481, 0.674): 1 Cu at 1.84 Å, 2 Ni at 1.88–1.95 Å, 1 Mg at 2.28 Å
   O (0.823, 0.510, 0.003): 1 Cu at 1.83 Å, 2 Ni at 1.86–1.90 Å


## Polymorphs of Li2CuNiO4 (±5 kJ/mol)

a) Imma, 68.2 Å³ per formula unit, relative energy 0.0 kJ/mol
   Li: 4 O at 2.05 Å
   Li: 6 O at 2.04–2.10 Å
   Cu: 6 O at 1.94–2.33 Å
   Ni: 6 O at 1.89 Å
   O: 2 Ni at 1.89 Å, 3 Li at 2.05–2.10 Å, 1 Cu at 2.33 Å
   O: 1 Ni at 1.90 Å, 2 Cu at 1.94 Å, 2 Li at 2.04 Å

b) I-4m2, 65.4 Å³ per formula unit, relative energy 20.5 kJ/mol
   Li: 6 O at 2.00–2.19 Å
   Li: 6 O at 2.00–2.23 Å
   Cu: 6 O at 1.92–2.00 Å
   Ni: 6 O at 1.87–2.00 Å
   O: 1 Cu at 1.92 Å, 2 Ni at 2.00 Å, 3 Li at 2.00–2.19 Å
   O: 1 Ni at 1.87 Å, 2 Cu at 2.00 Å, 3 Li at 2.00–2.23 Å

c) P-1, 66.9 Å³ per formula unit, relative energy 10.7 kJ/mol
   Li: 6 O at 2.05–2.15 Å
   Li: 6 O at 2.06–2.14 Å
   Cu: 6 O at 1.97–2.00 Å
   Ni: 6 O at 1.89–2.09 Å
   O: 2 Ni at 1.89–2.09 Å, 1 Cu at 1.97 Å, 3 Li at 2.05–2.14 Å
   O: 1 Ni at 1.89 Å, 2 Cu at 1.98–2.00 Å, 3 Li at 2.05–2.15 Å